Crystal structures (calculated, machine-learned potential, ±6 kJ/mol per atom)

### Cu2Cd5
Space group P6_3/mmc (No. 194), 28 atoms in the conventional cell
Cell: a = 8.129 Å, c = 8.750 Å
Cd ×12 at 0.2046 0.4093 0.9610; neighbours 4 Cu at 2.59–3.11 Å, 9 Cd at 2.90–3.14 Å
Cd ×6 at 0.5370 0.0740 0.7500; neighbours 3 Cu at 2.73–2.87 Å, 10 Cd at 3.11–3.16 Å
Cd ×2 at 0.0000 0.0000 0.5000; neighbours 6 Cu at 2.69 Å, 6 Cd at 2.90 Å
Cu ×6 at 0.8892 0.7784 0.7500; neighbours 10 Cd at 2.69–3.11 Å, 2 Cu at 2.70 Å
Cu ×2 at 0.6667 0.3333 0.2500; neighbours 9 Cd at 2.59–2.87 Å
Volume 125.2 Å³ per formula unit, formation energy -16 kJ/mol

---

### UAsP
Space group P4/nmm (No. 129), 6 atoms in the conventional cell, origin choice 2
Cell: a = 3.854 Å, c = 7.971 Å
U ×2 at 0.7500 0.7500 0.7073; neighbours 5 P at 2.78 Å, 4 As at 3.03 Å, 8 U at 3.85–4.28 Å
As ×2 at 0.7500 0.2500 0.0000; neighbours 4 As at 2.73 Å, 4 U at 3.03 Å
P ×2 at 0.7500 0.7500 0.3591; neighbours 5 U at 2.78 Å
Volume 59.2 Å³ per formula unit, formation energy -296 kJ/mol